## Crystal structure (calculated, machine-learned potential, ±3 kJ/mol per atom)

### TlAg3S2
Space group Pbcn (No. 60), 24 atoms in the conventional cell
Cell: a = 8.005 Å, b = 8.752 Å, c = 6.998 Å
Tl ×4 at 0.0000 0.4245 0.7500; neighbours 4 S at 3.07–3.28 Å
Ag ×4 at 0.0000 0.8036 0.7500; neighbours 4 S at 2.44–3.16 Å
Ag ×8 at 0.6536 0.5897 0.8838; neighbours 4 S at 2.55–2.90 Å
S ×8 at 0.3129 0.3226 0.4750; neighbours 6 Ag at 2.44–3.16 Å, 2 Tl at 3.07–3.28 Å
Volume 122.6 Å³ per formula unit, formation energy −97 kJ/mol